# Crystal structures (calculated, ±1.2 kcal/mol per atom)

### Mg6TiSb
Space group Amm2 (No. 38), 16 atoms in the conventional cell
Cell: a = 5.032 Å, b = 6.351 Å, c = 10.691 Å
Mg ×4 at 0.5000 0.7579 0.9199; neighbours 8 Mg at 3.06–3.28 Å, 2 Ti at 3.09–3.13 Å, 2 Sb at 3.17 Å
Mg ×2 at 0.5000 0.5000 0.1646; neighbours 10 Mg at 3.09–3.13 Å, 2 Ti at 3.18 Å
Mg ×4 at 0.0000 0.7522 0.0834; neighbours 2 Sb at 3.03–3.18 Å, 8 Mg at 3.06–3.20 Å, 2 Ti at 3.11 Å
Mg ×2 at 0.0000 0.5000 0.3323; neighbours 10 Mg at 3.09–3.11 Å, 2 Sb at 3.18 Å
Ti ×2 at 0.5000 0.5000 0.6704; neighbours 2 Sb at 3.02 Å, 10 Mg at 3.09–3.18 Å
Sb ×2 at 0.0000 0.5000 0.8260; neighbours 2 Ti at 3.02 Å, 10 Mg at 3.03–3.18 Å
Volume 170.8 Å³ per formula unit, formation energy -6 kcal/mol

### Mg14TiSb
Space group Amm2 (No. 38), 32 atoms in the conventional cell
Cell: a = 10.352 Å, b = 6.180 Å, c = 10.998 Å
Mg ×2 at 0.0000 0.5000 0.6680; neighbours 12 Mg at 3.09–3.16 Å
Mg ×2 at 0.0000 0.0000 0.6681; neighbours 12 Mg at 3.09–3.19 Å
Mg ×4 at 0.5000 0.7516 0.4160; neighbours 8 Mg at 3.07–3.17 Å, 2 Sb at 3.13–3.18 Å, 2 Ti at 3.14–3.17 Å
Mg ×4 at 0.0000 0.7505 0.4188; neighbours 12 Mg at 3.08–3.19 Å
Mg ×8 at 0.2524 0.7453 0.5827; neighbours 10 Mg at 3.03–3.20 Å, 1 Ti at 3.12 Å, 1 Sb at 3.15 Å
Mg ×4 at 0.2530 0.0000 0.3293; neighbours 11 Mg at 3.09–3.20 Å, 1 Ti at 3.12 Å
Mg ×4 at 0.2473 0.5000 0.3339; neighbours 11 Mg at 3.09–3.18 Å, 1 Sb at 3.18 Å
Ti ×2 at 0.5000 0.5000 0.6671; neighbours 2 Sb at 3.09 Å, 10 Mg at 3.12–3.17 Å
Sb ×2 at 0.5000 0.0000 0.6688; neighbours 2 Ti at 3.09 Å, 10 Mg at 3.13–3.18 Å
Volume 351.8 Å³ per formula unit, formation energy -2 kcal/mol

### Mg14VSb
Space group Amm2 (No. 38), 32 atoms in the conventional cell
Cell: a = 10.297 Å, b = 6.219 Å, c = 10.945 Å
Mg ×2 at 0.0000 0.5000 0.6673; neighbours 12 Mg at 3.11–3.18 Å
Mg ×2 at 0.0000 0.0000 0.6670; neighbours 12 Mg at 3.11–3.20 Å
Mg ×4 at 0.5000 0.7512 0.4151; neighbours 8 Mg at 3.09–3.16 Å, 2 Sb at 3.11–3.19 Å, 2 V at 3.13–3.17 Å
Mg ×4 at 0.0000 0.7509 0.4184; neighbours 12 Mg at 3.10–3.20 Å
Mg ×8 at 0.2554 0.7453 0.5832; neighbours 10 Mg at 3.05–3.20 Å, 1 V at 3.08 Å, 1 Sb at 3.12 Å
Mg ×4 at 0.2546 0.0000 0.3298; neighbours 1 V at 3.09 Å, 11 Mg at 3.10–3.20 Å
Mg ×4 at 0.2471 0.5000 0.3344; neighbours 11 Mg at 3.11–3.17 Å, 1 Sb at 3.17 Å
V ×2 at 0.5000 0.5000 0.6668; neighbours 10 Mg at 3.08–3.17 Å, 2 Sb at 3.11 Å
Sb ×2 at 0.5000 0.0000 0.6697; neighbours 10 Mg at 3.11–3.19 Å, 2 V at 3.11 Å
Volume 350.4 Å³ per formula unit, formation energy 12 kcal/mol


# Crystal structures (±0.05 eV/atom)

### Mg6WSb
Space group Amm2 (No. 38), 16 atoms in the conventional cell
Cell: a = 5.107 Å, b = 5.901 Å, c = 10.708 Å
Mg ×4 at 0.0000 0.2480 0.4186; neighbours 8 Mg at 2.93–3.11 Å, 2 Sb at 3.04–3.07 Å, 2 W at 3.05 Å
Mg ×4 at 0.5000 0.7622 0.0834; neighbours 8 Mg at 2.81–3.19 Å, 2 W at 3.05 Å, 2 Sb at 3.13 Å
Mg ×2 at 0.5000 0.0000 0.3233; neighbours 10 Mg at 2.93–3.19 Å, 2 W at 3.05 Å
Mg ×2 at 0.5000 0.5000 0.3347; neighbours 10 Mg at 2.95–3.10 Å, 2 Sb at 3.10 Å
Sb ×2 at 0.0000 0.5000 0.1709; neighbours 2 W at 2.95 Å, 10 Mg at 3.04–3.13 Å
W ×2 at 0.0000 0.0000 0.1673; neighbours 2 Sb at 2.95 Å, 10 Mg at 3.05 Å
Volume 161.3 Å³ per formula unit, formation energy 0.246 eV/atom

### Mg14YSb
Space group P-6m2 (No. 187), 16 atoms in the conventional cell
Cell: a = 6.456 Å, c = 10.367 Å
Y ×1 at 0.6667 0.3333 0.0000; neighbours 12 Mg at 3.23 Å
Mg ×3 at 0.6783 0.8391 0.0000; neighbours 10 Mg at 3.12–3.34 Å, 2 Y at 3.23 Å
Mg ×3 at 0.6593 0.8296 0.5000; neighbours 10 Mg at 3.16–3.30 Å, 2 Sb at 3.23 Å
Mg ×6 at 0.8326 0.1674 0.2550; neighbours 1 Sb at 3.15 Å, 10 Mg at 3.17–3.24 Å, 1 Y at 3.23 Å
Mg ×2 at 0.3333 0.6667 0.2414; neighbours 12 Mg at 3.16–3.24 Å
Sb ×1 at 0.6667 0.3333 0.5000; neighbours 12 Mg at 3.15–3.23 Å
Volume 374.3 Å³ per formula unit, formation energy −0.052 eV/atom

### Mg2YbSb2
Space group P-3m1 (No. 164), 5 atoms in the conventional cell
Cell: a = 4.633 Å, c = 7.481 Å
Yb ×1 at 0.0000 0.0000 0.0000; neighbours 6 Sb at 3.24 Å, 6 Mg at 3.84 Å, 6 Yb at 4.63 Å
Mg ×2 at 0.3333 0.6667 0.3682; neighbours 4 Sb at 2.83–2.90 Å, 3 Mg at 3.32 Å, 3 Yb at 3.84 Å
Sb ×2 at 0.3333 0.6667 0.7560; neighbours 4 Mg at 2.83–2.90 Å, 3 Yb at 3.24 Å
Volume 139.1 Å³ per formula unit, formation energy −0.862 eV/atom

### Mg14ZnSb
Space group P-6m2 (No. 187), 16 atoms in the conventional cell
Cell: a = 6.297 Å, c = 10.271 Å
Mg ×3 at 0.9980 0.4990 0.0000; neighbours 10 Mg at 3.10–3.17 Å, 2 Zn at 3.15 Å
Mg ×3 at 0.9997 0.4998 0.5000; neighbours 10 Mg at 3.14–3.20 Å, 2 Sb at 3.15 Å
Mg ×6 at 0.1662 0.8338 0.2438; neighbours 1 Zn at 3.09 Å, 10 Mg at 3.10–3.20 Å, 1 Sb at 3.20 Å
Mg ×2 at 0.6667 0.3333 0.2507; neighbours 12 Mg at 3.14 Å
Zn ×1 at 0.0000 0.0000 0.0000; neighbours 12 Mg at 3.09–3.15 Å
Sb ×1 at 0.0000 0.0000 0.5000; neighbours 12 Mg at 3.15–3.20 Å
Volume 352.7 Å³ per formula unit, formation energy −0.033 eV/atom